NaZO2 in C2/c (No. 15): Z = La, Dy, Ho, Er, Tm and Lu (calculated, ±0.03 eV/atom)

| compound | a (Å) | b (Å) | c (Å) | β (°) | energy of formation (eV/atom) |
| --- | --- | --- | --- | --- | --- |
| NaLaO2 | 6.858 | 13.917 | 6.444 | 122.1 | -2.908 |
| NaDyO2 | 6.615 | 13.188 | 5.932 | 123.0 | -3.093 |
| NaHoO2 | 6.597 | 13.128 | 5.901 | 123.0 | -3.120 |
| NaErO2 | 6.577 | 13.075 | 5.871 | 123.0 | -3.140 |
| NaTmO2 | 6.556 | 13.016 | 5.839 | 123.0 | -3.150 |
| NaLuO2 | 6.522 | 12.912 | 5.778 | 123.0 | -3.163 |


Reactions of solids, 0 K

2 Na2O + HfSe2 = 2 Na2Se + HfO2
Formation energies (kJ/mol): Na2O -414.0; HfSe2 -444.5; Na2Se -367.1; HfO2 -1122.2.
ΔE = 2×(-367.1) + 1×(-1122.2) − 2×(-414.0) − 1×(-444.5) ≈ -584 ± 30 kJ/mol

LaCl3 + GdN = LaN + GdCl3
Formation energies (kJ/mol): LaCl3 -1076; GdN -337; LaN -272; GdCl3 -1016.
ΔE = 1×(-272) + 1×(-1016) − 1×(-1076) − 1×(-337) = 125 ± 20 kJ/mol

BeF2 + MgSe = BeSe + MgF2
Formation energies (kJ/mol): BeF2 -1035.1; MgSe -293.7; BeSe -203.2; MgF2 -1127.3.
ΔE = 1×(-203.2) + 1×(-1127.3) − 1×(-1035.1) − 1×(-293.7) ≈ -2 ± 14 kJ/mol